NH3 with nitrides of the alkaline earth metals (computed, ±10 kJ/mol)

element  reaction              energy per formula unit of product (kJ/mol)
Mg       Mg3N2 + NH3 = 3 MgHN  -21
Ca       Ca3N2 + NH3 = 3 CaHN  -58
Sr       Sr3N2 + NH3 = 3 SrHN  -88

---

Reaction energies between solids at 0 K

Li3N + 2 NH3 → 3 LiH2N   −216 ± 40 kJ/mol
Ge3N4 + Ca3N2 → 3 CaGeN2   −360 ± 40 kJ/mol

---

Zn3N2 with nitrides of the alkaline earth metals (±16 kJ/mol)

- Mg: reaction Mg3N2 + 2 Zn3N2 -> 3 MgZn2N2, energy per formula unit of product 5 kJ/mol, change in volume -7.4 %
- Ca: reaction Ca3N2 + 2 Zn3N2 -> 3 CaZn2N2, energy per formula unit of product -100 kJ/mol, change in volume -11.4 %
- Sr: reaction Sr3N2 + 2 Zn3N2 -> 3 SrZn2N2, energy per formula unit of product -95 kJ/mol, change in volume -12.4 %

---

Crystal structures (±5 kJ/mol per atom)

Rb2ZnN12
Space group Pca2_1 (No. 29), 60 atoms in the conventional cell
Cell: a = 20.358 Å, b = 6.616 Å, c = 7.133 Å
Rb ×4; neighbours 16 N at 2.97–3.81 Å
Rb ×4; neighbours 13 N at 3.00–3.79 Å
Zn ×4; neighbours 4 N at 1.99–2.07 Å
N ×4; neighbours 1 N at 1.16 Å, 3 Rb at 2.97–3.11 Å
N ×4; neighbours 2 N at 1.16–1.20 Å, 2 Rb at 3.79 Å
N ×4; neighbours 1 N at 1.20 Å, 1 Zn at 1.99 Å, 2 Rb at 3.17–3.35 Å
N ×4; neighbours 2 N at 1.15–1.20 Å
N ×4; neighbours 1 N at 1.15 Å, 2 Rb at 3.08–3.22 Å
N ×4; neighbours 2 N at 1.16–1.20 Å, 4 Rb at 3.51–3.67 Å
N ×4; neighbours 1 N at 1.19 Å, 1 Zn at 2.07 Å, 2 Rb at 2.97–3.39 Å
N ×4; neighbours 2 N at 1.17–1.19 Å, 4 Rb at 3.13–3.81 Å
N ×4; neighbours 1 N at 1.16 Å, 3 Rb at 3.06–3.20 Å
N ×4; neighbours 1 N at 1.20 Å, 1 Zn at 2.00 Å, 2 Rb at 3.03–3.21 Å
N ×4; neighbours 1 N at 1.17 Å, 3 Rb at 3.00–3.23 Å
N ×4; neighbours 1 N at 1.20 Å, 1 Zn at 2.01 Å, 2 Rb at 3.00–3.08 Å
Volume 240.2 Å³ per formula unit, formation energy 334 kJ/mol

ReN
Space group P4_2/mmc (No. 131), 4 atoms in the conventional cell
Cell: a = 2.696 Å, c = 6.156 Å
Re ×2; neighbours 4 N at 2.05 Å, 4 Re at 2.70 Å
N ×2; neighbours 4 Re at 2.05 Å
Volume 22.4 Å³ per formula unit, formation energy 109 kJ/mol

ReN
Space group P6_3mc (No. 186), 4 atoms in the conventional cell
Cell: a = 2.784 Å, c = 5.799 Å
Re ×2; neighbours 6 N at 2.11–2.22 Å, 6 Re at 2.78 Å
N ×2; neighbours 6 Re at 2.11–2.22 Å
Volume 19.5 Å³ per formula unit, formation energy 82 kJ/mol

Re3N
Space group P-6m2 (No. 187), 4 atoms in the conventional cell
Cell: a = 2.808 Å, c = 7.115 Å
Re ×2; neighbours 3 N at 2.15 Å, 10 Re at 2.69–2.82 Å
Re ×1; neighbours 12 Re at 2.69–2.81 Å
N ×1; neighbours 6 Re at 2.15 Å
Volume 48.6 Å³ per formula unit, formation energy -5 kJ/mol

---

MN (Fm-3m), M = Ti, Zr and Hf

| compound | a (Å) | energy of formation (kJ/mol) |
| --- | --- | --- |
| TiN | 4.222 | -347 |
| ZrN | 4.561 | -364 |
| HfN | 4.516 | -357 |

---

Si3N4 with nitrides of the lanthanides (±0.3 eV)

element  reaction               reaction energy per formula unit formed (eV)  change in volume (%)
La       LaN + Si3N4 → LaSi3N5  -1.17                                         -3.5
Ce       CeN + Si3N4 → CeSi3N5  -0.74                                         0.4
Pr       PrN + Si3N4 → PrSi3N5  -0.73                                         -2.3
Nd       NdN + Si3N4 → NdSi3N5  -0.64                                         -2.1